## Relaxed crystal structure (calculated, ±0.7 kcal/mol per atom)

### N3S4O2F
Space group P2_1/c (No. 14), 40 atoms in the conventional cell
Cell: a = 7.837 Å, b = 5.290 Å, c = 16.392 Å, β = 112.73 °
S ×4 at 0.7005 0.2877 0.2318; neighbours 2 N at 1.56–1.58 Å
S ×4 at 0.1443 0.4321 0.6134; neighbours 2 N at 1.60–1.64 Å, 1 S at 2.19 Å
S ×4 at 0.6582 0.2589 0.9542; neighbours 2 O at 1.42 Å, 1 F at 1.56 Å, 1 N at 1.59 Å
S ×4 at 0.0316 0.2626 0.3728; neighbours 1 N at 1.63 Å, 1 S at 2.19 Å
N ×4 at 0.1150 0.6435 0.2192; neighbours 2 S at 1.56–1.63 Å
N ×4 at 0.7000 0.9641 0.7857; neighbours 2 S at 1.58–1.64 Å
N ×4 at 0.7783 0.0121 0.9597; neighbours 2 S at 1.59 Å
O ×4 at 0.3362 0.5594 0.1089; neighbours 1 S at 1.43 Å
O ×4 at 0.3165 0.6656 0.9590; neighbours 1 S at 1.42 Å
F ×4 at 0.4580 0.1489 0.9132; neighbours 1 S at 1.56 Å
Volume 156.7 Å³ per formula unit, formation energy −47 kcal/mol